U2O5 polymorphs (calculated, ±7 meV/atom)

1) R-3m, 81.1 Å³ per formula unit, energy above the lowest 46 meV/atom; a = 3.843 Å, c = 57.083 Å
   U: 8 to 11 O at 1.90–2.88 Å
   O: 3 to 6 U at 1.90–2.88 Å
2) Pbam, 109.6 Å³ per formula unit, energy above the lowest 0 meV/atom; a = 6.886 Å, b = 30.791 Å, c = 4.136 Å
   U: 6 to 7 O at 2.05–2.56 Å
   O: 2 to 3 U at 2.05–2.56 Å